# Crystal structure (computed, machine-learned potential, ±0.03 eV per atom)

### Li7Sb2S2
Space group P-1 (No. 2), 22 atoms in the conventional cell
Cell: a = 5.643 Å, b = 8.763 Å, c = 9.775 Å, α = 67.18 °, β = 77.13 °, γ = 75.63 °
Li ×2; neighbours 1 S at 2.38 Å, 3 Sb at 2.85–3.07 Å
Li ×2; neighbours 2 S at 2.35–2.44 Å, 1 Sb at 2.80 Å
Li ×2; neighbours 3 S at 2.38–2.42 Å, 1 Sb at 2.88 Å
Li ×2; neighbours 3 S at 2.43–2.48 Å, 1 Sb at 2.97 Å
Li ×2; neighbours 2 S at 2.31–2.40 Å, 1 Sb at 2.75 Å
Li ×2; neighbours 1 S at 2.42 Å, 3 Sb at 2.87–3.20 Å
Li ×2; neighbours 2 S at 2.34–2.41 Å, 2 Sb at 2.83–2.92 Å
Sb ×2; neighbours 4 Li at 2.85–3.07 Å, 2 Sb at 2.86 Å
Sb ×2; neighbours 8 Li at 2.75–3.20 Å, 1 Sb at 2.87 Å
S ×2; neighbours 7 Li at 2.34–2.48 Å
S ×2; neighbours 7 Li at 2.31–2.44 Å
Volume 213.6 Å³ per formula unit, formation energy -11.19 eV per formula unit

# Crystal structures (±3 kJ/mol per atom)

Li9Sb3S
Space group P2_1/c (No. 14), 52 atoms in the conventional cell
Cell: a = 7.991 Å, b = 9.217 Å, c = 13.662 Å, β = 102.77 °
Li ×4 at 0.0550 0.2061 0.8960
Li ×4 at 0.0933 0.7149 0.9284
Li ×4 at 0.3349 0.4373 0.9847
Li ×4 at 0.1468 0.4682 0.7911
Li ×4 at 0.2833 0.1986 0.6782
Li ×4 at 0.2112 0.9721 0.8302
Li ×4 at 0.3487 0.6872 0.6364
Li ×4 at 0.5986 0.8565 0.9821
Li ×4 at 0.4982 0.4294 0.7914
Sb ×4 at 0.1256 0.4566 0.5858
Sb ×4 at 0.1101 0.9525 0.5992
Sb ×4 at 0.3787 0.7016 0.8488
S ×4 at 0.3273 0.2365 0.8550
Volume 245.4 Å³ per formula unit, formation energy −997 kJ/mol

Li3SbS4
Space group Pmn2_1 (No. 31), 16 atoms in the conventional cell
Cell: a = 7.889 Å, b = 6.796 Å, c = 6.361 Å
Li ×2 at 0.0000 0.1556 0.5030
Li ×4 at 0.2460 0.3261 0.9974
Sb ×2 at 0.0000 0.8276 0.9947
S ×2 at 0.0000 0.1497 0.1187
S ×2 at 0.0000 0.8205 0.6283
S ×4 at 0.2416 0.6660 0.1158
Volume 170.5 Å³ per formula unit, formation energy −783 kJ/mol

Li3SbS4
Space group P2/c (No. 13), 16 atoms in the conventional cell
Cell: a = 6.385 Å, b = 7.400 Å, c = 6.271 Å, β = 109.43 °
Li ×2 at 0.0000 0.3881 0.2500
Li ×2 at 0.5000 0.6148 0.2500
Li ×2 at 0.5000 0.1461 0.2500
Sb ×2 at 0.0000 0.8612 0.2500
S ×4 at 0.7492 0.6376 0.0197
S ×4 at 0.7667 0.8904 0.4983
Volume 139.7 Å³ per formula unit, formation energy −736 kJ/mol

Li2SbS2
Space group P2_12_12_1 (No. 19), 40 atoms in the conventional cell
Cell: a = 7.713 Å, b = 9.152 Å, c = 11.229 Å
Li ×4 at 0.9409 0.3356 0.2066
Li ×4 at 0.6218 0.9303 0.1543
Li ×4 at 0.8846 0.6052 0.0918
Li ×4 at 0.3151 0.7152 0.1384
Sb ×4 at 0.2875 0.1476 0.1404
Sb ×4 at 0.9913 0.0426 0.0171
S ×4 at 0.6537 0.4313 0.2380
S ×4 at 0.8852 0.0510 0.2287
S ×4 at 0.0858 0.7837 0.9963
S ×4 at 0.5192 0.1080 0.0013
Volume 99.1 Å³ per formula unit, formation energy −466 kJ/mol

Li3SbS3
Space group P2_13 (No. 198), 28 atoms in the conventional cell
Cell: a = 8.601 Å
Li ×4 at 0.9349 0.9349 0.9349
Li ×4 at 0.2802 0.2198 0.7802
Li ×4 at 0.2635 0.7635 0.7365
Sb ×4 at 0.0274 0.9726 0.4726
S ×12 at 0.9977 0.2379 0.3884
Volume 159.0 Å³ per formula unit, formation energy −699 kJ/mol

Li3SbS3
Space group P2_1/c (No. 14), 56 atoms in the conventional cell
Cell: a = 8.234 Å, b = 10.344 Å, c = 13.365 Å, β = 96.40 °
Li ×4 at 0.0835 0.0503 0.4051
Li ×4 at 0.2325 0.8802 0.2105
Li ×4 at 0.1072 0.4292 0.4122
Li ×4 at 0.2696 0.5970 0.1997
Li ×4 at 0.4145 0.1142 0.5000
Li ×4 at 0.4019 0.9815 0.0648
Sb ×4 at 0.2185 0.7528 0.4558
Sb ×4 at 0.2342 0.2412 0.2070
S ×4 at 0.0083 0.2428 0.3098
S ×4 at 0.1470 0.0603 0.0989
S ×4 at 0.1691 0.4204 0.0909
S ×4 at 0.3437 0.9357 0.3765
S ×4 at 0.3376 0.5663 0.3776
S ×4 at 0.4168 0.7533 0.1058
Volume 141.4 Å³ per formula unit, formation energy −738 kJ/mol

LiSbS
Space group P2_1/m (No. 11), 6 atoms in the conventional cell
Cell: a = 4.455 Å, b = 4.329 Å, c = 7.032 Å, β = 90.29 °
Li ×2 at 0.7475 0.2500 0.5056
Sb ×2 at 0.2833 0.2500 0.9963
S ×2 at 0.7512 0.7500 0.3483
Volume 67.8 Å³ per formula unit, formation energy −240 kJ/mol

LiSbS2
Space group C2 (No. 5), 16 atoms in the conventional cell
Cell: a = 12.037 Å, b = 5.485 Å, c = 5.556 Å, β = 116.27 °
Li ×4 at 0.3728 0.1315 0.1202
Sb ×4 at 0.1251 0.1453 0.3600
S ×4 at 0.1309 0.1245 0.9275
S ×4 at 0.6242 0.0983 0.3842
Volume 82.2 Å³ per formula unit, formation energy −300 kJ/mol